Crystal structure (calculated, machine-learned potential, ±0.05 eV per atom)

Na3H2B3O7
Space group Pnma (No. 62), 60 atoms in the conventional cell
Cell: a = 8.838 Å, b = 7.094 Å, c = 9.521 Å
Na ×8 at 0.7718 0.0019 0.8025; neighbours 7 O at 2.35–2.80 Å
Na ×4 at 0.0365 0.2500 0.8301; neighbours 6 O at 2.34–2.76 Å
B ×4 at 0.0145 0.7500 0.7150; neighbours 4 O at 1.46–1.48 Å
B ×4 at 0.0963 0.7500 0.4578; neighbours 3 O at 1.32–1.43 Å
B ×4 at 0.8233 0.7500 0.5191; neighbours 3 O at 1.34–1.40 Å
H ×8 at 0.0840 0.8795 0.8913; neighbours 1 O at 0.98 Å
O ×8 at 0.0337 0.9193 0.8047; neighbours 1 H at 0.98 Å, 1 B at 1.48 Å, 3 Na at 2.36–2.41 Å
O ×4 at 0.8608 0.7500 0.6593; neighbours 2 B at 1.38–1.46 Å, 2 Na at 2.38 Å
O ×4 at 0.1276 0.7500 0.6011; neighbours 2 B at 1.39–1.47 Å, 2 Na at 2.38 Å
O ×4 at 0.2008 0.7500 0.3587; neighbours 1 B at 1.32 Å, 4 Na at 2.34–2.76 Å
O ×4 at 0.9402 0.7500 0.4200; neighbours 2 B at 1.40–1.43 Å, 3 Na at 2.39–2.80 Å
O ×4 at 0.6796 0.7500 0.4748; neighbours 1 B at 1.34 Å, 3 Na at 2.35–2.44 Å
Volume 149.2 Å³ per formula unit, formation energy −34.33 eV per formula unit